## Relaxed crystal structures (calculated, ±3 kJ/mol per atom)

### CoV3O8
Space group C2 (No. 5), 24 atoms in the conventional cell
Cell: a = 7.665 Å, b = 7.642 Å, c = 7.012 Å, β = 90.59 °
V ×4 at 0.6792 0.2420 0.7488; neighbours 4 O at 1.66–1.79 Å
V ×2 at 0.0000 0.0688 0.5000; neighbours 4 O at 1.76–1.78 Å
Co ×2 at 0.0000 0.4232 0.0000; neighbours 4 O at 1.93 Å
O ×4 at 0.5484 0.0716 0.7848; neighbours 1 V at 1.66 Å, 1 Co at 1.93 Å
O ×4 at 0.5535 0.4333 0.6950; neighbours 2 V at 1.76–1.79 Å
O ×4 at 0.1843 0.2021 0.4482; neighbours 2 V at 1.77 Å
O ×4 at 0.1993 0.2781 0.0578; neighbours 1 V at 1.66 Å, 1 Co at 1.93 Å
Volume 205.4 Å³ per formula unit, formation energy -2434 kJ/mol

### CoW2O8
Space group P2/c (No. 13), 22 atoms in the conventional cell
Cell: a = 4.812 Å, b = 5.773 Å, c = 10.030 Å, β = 115.78 °
Co ×2 at 0.0000 0.3288 0.7500; neighbours 6 O at 1.74–2.05 Å
W ×4 at 0.2275 0.1757 0.4809; neighbours 6 O at 1.75–2.24 Å
O ×4 at 0.7968 0.3369 0.8576; neighbours 1 Co at 1.74 Å, 1 W at 1.91 Å
O ×4 at 0.3165 0.8990 0.3897; neighbours 2 W at 1.98–2.05 Å, 1 Co at 2.04 Å
O ×4 at 0.2670 0.5920 0.8790; neighbours 1 W at 1.75 Å, 1 Co at 2.05 Å
O ×4 at 0.8283 0.8832 0.8858; neighbours 2 W at 1.77–2.24 Å
Volume 125.4 Å³ per formula unit, formation energy -1789 kJ/mol

### CoW2O8
Space group P-1 (No. 2), 11 atoms in the conventional cell
Cell: a = 4.824 Å, b = 5.347 Å, c = 5.604 Å, α = 68.54 °, β = 88.94 °, γ = 63.57 °
Co ×1 at 0.5000 0.0000 0.0000; neighbours 6 O at 1.84–1.90 Å
W ×2 at 0.7528 0.5256 0.6806; neighbours 6 O at 1.77–2.18 Å
O ×2 at 0.9546 0.7348 0.5329; neighbours 2 W at 1.77–2.18 Å
O ×2 at 0.4766 0.7186 0.3151; neighbours 1 Co at 1.90 Å, 2 W at 2.05–2.09 Å
O ×2 at 0.4932 0.7617 0.8300; neighbours 1 W at 1.79 Å, 1 Co at 1.86 Å
O ×2 at 0.0679 0.2219 0.9443; neighbours 1 W at 1.81 Å, 1 Co at 1.84 Å
Volume 118.6 Å³ per formula unit, formation energy -1819 kJ/mol

### Co3WO8
Space group P6_3mc (No. 186), 24 atoms in the conventional cell
Cell: a = 5.634 Å, c = 8.901 Å
Co ×6 at 0.1697 0.8303 0.2160; neighbours 6 O at 1.84–1.97 Å
W ×2 at 0.3333 0.6667 0.4988; neighbours 6 O at 1.82–2.04 Å
O ×6 at 0.1684 0.8316 0.5954; neighbours 1 W at 1.82 Å, 2 Co at 1.97 Å
O ×6 at 0.0381 0.5191 0.3364; neighbours 2 Co at 1.86 Å, 1 W at 2.04 Å
O ×2 at 0.3333 0.6667 0.1091; neighbours 3 Co at 1.86 Å
O ×2 at 0.0000 0.0000 0.3065; neighbours 3 Co at 1.84 Å
Volume 122.3 Å³ per formula unit, formation energy -1643 kJ/mol